# Crystal structures (calculated, machine-learned potential, ±0.07 eV/atom)

RbMg14La
Space group Amm2 (No. 38), 32 atoms in the conventional cell
Cell: a = 10.713 Å, b = 6.856 Å, c = 11.236 Å
Rb ×2 at 0.0000 0.0000 0.9201
La ×2 at 0.0000 0.5000 0.9098
Mg ×2 at 0.5000 0.5000 0.8068
Mg ×2 at 0.5000 0.0000 0.7997
Mg ×4 at 0.0000 0.2411 0.6671
Mg ×4 at 0.5000 0.2570 0.5645
Mg ×8 at 0.2772 0.2500 0.3854
Mg ×4 at 0.2493 0.5000 0.6496
Mg ×4 at 0.2503 0.0000 0.6305
Volume 412.6 Å³ per formula unit, formation energy 0.126 eV/atom

MgRh2O4
Space group Fd-3m (No. 227), 56 atoms in the conventional cell, origin choice 2
Cell: a = 8.499 Å
Mg ×8 at 0.1250 0.1250 0.1250
Rh ×16 at 0.7500 0.7500 0.5000
O ×32 at 0.9900 0.2600 0.9900
Volume 76.7 Å³ per formula unit, formation energy -1.524 eV/atom
Same arrangement of atoms: MgLu2Se4, HgCr2Se4, YTi2O4, NiFe2O4

KMg6Fe
Space group Pm (No. 6), 8 atoms in the conventional cell
Cell: a = 5.646 Å, b = 4.874 Å, c = 7.538 Å, β = 93.64 °
K ×1 at 0.6650 0.0000 0.4751
Mg ×1 at 0.3877 0.5000 0.0618
Mg ×1 at 0.8539 0.5000 0.8107
Mg ×1 at 0.1580 0.5000 0.4850
Mg ×1 at 0.1457 0.0000 0.2068
Mg ×1 at 0.6901 0.0000 0.0079
Mg ×1 at 0.1926 0.0000 0.7938
Fe ×1 at 0.9069 0.5000 0.1589
Volume 207.0 Å³ per formula unit, formation energy 0.276 eV/atom

NaAc
Space group P-6m2 (No. 187), 2 atoms in the conventional cell
Cell: a = 3.842 Å, c = 6.473 Å
Na ×1 at 0.0000 0.0000 0.0000
Ac ×1 at 0.3333 0.6667 0.5000
Volume 82.8 Å³ per formula unit, formation energy 0.177 eV/atom
Same arrangement of atoms: PrY, CsEu, SmHf, GdZr